Crystal structures (computed, ±0.7 kcal/mol per atom)

PbTeF6
Space group P2_1/c (No. 14), 32 atoms in the conventional cell
Cell: a = 4.579 Å, b = 12.703 Å, c = 8.401 Å, β = 101.74 °
Te ×4; neighbours 5 F at 1.87–2.03 Å
Pb ×4; neighbours 8 F at 2.34–2.91 Å
F ×4; neighbours 1 Te at 1.87 Å, 1 Pb at 2.91 Å
F ×4; neighbours 1 Te at 2.03 Å, 1 Pb at 2.51 Å
F ×4; neighbours 3 Pb at 2.34–2.66 Å
F ×4; neighbours 1 Te at 1.96 Å, 1 Pb at 2.72 Å
F ×4; neighbours 1 Te at 1.94 Å, 1 Pb at 2.67 Å
F ×4; neighbours 1 Te at 2.00 Å, 1 Pb at 2.53 Å
Volume 119.6 Å³ per formula unit, formation energy -414 kcal/mol

---

Pb5Ti3F19
Space group Cm (No. 8), 108 atoms in the conventional cell
Cell: a = 7.530 Å, b = 20.374 Å, c = 10.952 Å, β = 109.06 °
Ti ×2; neighbours 6 F at 1.88–2.01 Å
Ti ×2; neighbours 6 F at 1.88–2.01 Å
Ti ×4; neighbours 6 F at 1.89–2.00 Å
Ti ×4; neighbours 6 F at 1.89–2.01 Å
Pb ×4; neighbours 6 F at 2.33–2.75 Å
Pb ×4; neighbours 8 F at 2.37–2.95 Å
Pb ×4; neighbours 8 F at 2.39–2.85 Å
Pb ×4; neighbours 6 F at 2.32–2.90 Å
Pb ×2; neighbours 8 F at 2.41–2.75 Å
Pb ×2; neighbours 10 F at 2.42–2.93 Å
F ×2; neighbours 1 Ti at 1.96 Å, 2 Pb at 2.41–2.52 Å
F ×2; neighbours 1 Ti at 1.95 Å, 2 Pb at 2.42–2.44 Å
F ×4; neighbours 1 Ti at 1.95 Å, 2 Pb at 2.42–2.44 Å
F ×4; neighbours 1 Ti at 1.99 Å, 2 Pb at 2.41–2.81 Å
F ×4; neighbours 1 Ti at 2.00 Å, 3 Pb at 2.35–2.95 Å
F ×4; neighbours 1 Ti at 1.99 Å, 1 Pb at 2.37 Å
F ×4; neighbours 1 Ti at 2.01 Å, 2 Pb at 2.40–2.75 Å
F ×2; neighbours 1 Ti at 1.88 Å, 2 Pb at 2.68 Å
F ×2; neighbours 1 Ti at 1.88 Å, 2 Pb at 2.70 Å
F ×4; neighbours 1 Ti at 1.89 Å, 2 Pb at 2.57–2.72 Å
F ×2; neighbours 3 Pb at 2.33–2.52 Å
F ×2; neighbours 3 Pb at 2.41–2.47 Å
F ×4; neighbours 3 Pb at 2.34–2.51 Å
F ×4; neighbours 2 Ti at 1.98–2.01 Å
F ×4; neighbours 1 Ti at 2.00 Å, 2 Pb at 2.51–2.75 Å
F ×4; neighbours 1 Ti at 1.97 Å, 2 Pb at 2.59–2.86 Å
F ×4; neighbours 1 Ti at 1.91 Å, 2 Pb at 2.55–2.79 Å
F ×4; neighbours 1 Ti at 1.89 Å, 2 Pb at 2.71 Å
F ×4; neighbours 1 Ti at 2.00 Å, 2 Pb at 2.33–2.85 Å
F ×4; neighbours 1 Ti at 1.99 Å, 2 Pb at 2.42–2.90 Å
F ×4; neighbours 1 Ti at 1.99 Å, 1 Pb at 2.39 Å
F ×4; neighbours 1 Ti at 2.01 Å, 2 Pb at 2.32–2.77 Å
Volume 397.0 Å³ per formula unit, formation energy -1806 kcal/mol

---

Pb4Y3F17
Space group P1 (No. 1), 48 atoms in the conventional cell
Cell: a = 9.011 Å, b = 9.046 Å, c = 9.091 Å, α = 72.81 °, β = 72.86 °, γ = 72.98 °
Y ×1; neighbours 8 F at 2.20–2.31 Å
Y ×1; neighbours 9 F at 2.22–2.95 Å
Y ×1; neighbours 8 F at 2.22–2.31 Å
Y ×1; neighbours 9 F at 2.23–2.39 Å
Y ×1; neighbours 8 F at 2.21–2.32 Å
Y ×1; neighbours 9 F at 2.22–2.42 Å
Pb ×1; neighbours 8 F at 2.40–2.72 Å
Pb ×1; neighbours 10 F at 2.44–2.92 Å
Pb ×1; neighbours 8 F at 2.47–2.81 Å
Pb ×1; neighbours 8 F at 2.45–2.76 Å
Pb ×1; neighbours 8 F at 2.50–2.85 Å
Pb ×1; neighbours 8 F at 2.43–2.81 Å
Pb ×1; neighbours 9 F at 2.44–2.88 Å
Pb ×1; neighbours 10 F at 2.50–2.91 Å
F ×1; neighbours 4 Pb at 2.45–2.81 Å
F ×1; neighbours 1 Y at 2.36 Å, 3 Pb at 2.44–2.66 Å
F ×1; neighbours 4 Pb at 2.47–2.53 Å
F ×1; neighbours 2 Y at 2.30–2.37 Å, 2 Pb at 2.52–2.57 Å
F ×1; neighbours 1 Y at 2.30 Å, 3 Pb at 2.51–2.72 Å
F ×1; neighbours 1 Y at 2.31 Å, 3 Pb at 2.52–2.57 Å
F ×1; neighbours 2 Y at 2.22–2.26 Å, 1 Pb at 2.85 Å
F ×1; neighbours 1 Y at 2.28 Å, 3 Pb at 2.45–2.61 Å
F ×1; neighbours 2 Y at 2.30–2.34 Å, 2 Pb at 2.55–2.73 Å
F ×1; neighbours 1 Y at 2.31 Å, 3 Pb at 2.54–2.63 Å
F ×1; neighbours 2 Y at 2.23 Å, 1 Pb at 2.92 Å
F ×1; neighbours 2 Y at 2.20–2.22 Å
F ×1; neighbours 2 Y at 2.29–2.39 Å, 2 Pb at 2.59 Å
F ×1; neighbours 2 Y at 2.21–2.24 Å
F ×1; neighbours 2 Y at 2.23–2.25 Å, 1 Pb at 2.92 Å
F ×1; neighbours 1 Y at 2.28 Å, 3 Pb at 2.48–2.60 Å
F ×1; neighbours 2 Y at 2.22 Å
F ×1; neighbours 2 Y at 2.23 Å, 1 Pb at 2.87 Å
F ×1; neighbours 3 Y at 2.39–2.95 Å
F ×1; neighbours 1 Y at 2.34 Å, 3 Pb at 2.40–2.69 Å
F ×1; neighbours 2 Y at 2.23 Å, 1 Pb at 2.88 Å
F ×1; neighbours 2 Y at 2.22–2.25 Å, 1 Pb at 2.85 Å
F ×1; neighbours 2 Y at 2.31–2.38 Å, 2 Pb at 2.53–2.63 Å
F ×1; neighbours 2 Y at 2.24–2.26 Å, 1 Pb at 2.86 Å
F ×1; neighbours 2 Y at 2.22–2.25 Å, 1 Pb at 2.87 Å
F ×1; neighbours 1 Y at 2.32 Å, 3 Pb at 2.50–2.68 Å
F ×1; neighbours 2 Y at 2.31–2.32 Å, 2 Pb at 2.56 Å
F ×1; neighbours 1 Y at 2.32 Å, 3 Pb at 2.43–2.63 Å
F ×1; neighbours 2 Y at 2.23–2.25 Å, 1 Pb at 2.91 Å
F ×1; neighbours 1 Y at 2.32 Å, 3 Pb at 2.44–2.64 Å
F ×1; neighbours 1 Y at 2.38 Å, 3 Pb at 2.44–2.60 Å
F ×1; neighbours 2 Y at 2.29–2.42 Å, 2 Pb at 2.55–2.66 Å
F ×1; neighbours 4 Pb at 2.46–2.56 Å
F ×1; neighbours 1 Y at 2.30 Å, 3 Pb at 2.50–2.76 Å
Volume 329.6 Å³ per formula unit, formation energy -1899 kcal/mol

---

ZnPbF6
Space group R-3 (No. 148), 24 atoms in the conventional cell
Cell: a = 5.117 Å, c = 14.264 Å
Zn ×3; neighbours 6 F at 2.02 Å
Pb ×3; neighbours 6 F at 2.05 Å
F ×18; neighbours 1 Zn at 2.02 Å, 1 Pb at 2.05 Å
Volume 107.8 Å³ per formula unit, formation energy -407 kcal/mol
Same arrangement of atoms: CrMoF6, MgRhF6, TlInF6, LiTaF6

---

Pb2ZrF8
Space group Pc (No. 7), 44 atoms in the conventional cell
Cell: a = 5.447 Å, b = 11.599 Å, c = 9.675 Å, β = 90.14 °
Zr ×2; neighbours 8 F at 2.03–2.23 Å
Zr ×2; neighbours 8 F at 2.03–2.23 Å
Pb ×2; neighbours 9 F at 2.46–2.85 Å
Pb ×2; neighbours 9 F at 2.45–2.87 Å
Pb ×2; neighbours 9 F at 2.36–2.95 Å
Pb ×2; neighbours 9 F at 2.36–2.94 Å
F ×2; neighbours 1 Zr at 2.06 Å, 2 Pb at 2.48–2.55 Å
F ×2; neighbours 1 Zr at 2.06 Å, 2 Pb at 2.49–2.55 Å
F ×2; neighbours 1 Zr at 2.03 Å, 2 Pb at 2.55–2.72 Å
F ×2; neighbours 1 Zr at 2.03 Å, 2 Pb at 2.54–2.72 Å
F ×2; neighbours 1 Zr at 2.18 Å, 3 Pb at 2.56–2.94 Å
F ×2; neighbours 1 Zr at 2.18 Å, 3 Pb at 2.56–2.93 Å
F ×2; neighbours 1 Zr at 2.05 Å, 3 Pb at 2.72–2.94 Å
F ×2; neighbours 1 Zr at 2.05 Å, 3 Pb at 2.71–2.91 Å
F ×2; neighbours 1 Zr at 2.08 Å, 2 Pb at 2.36–2.59 Å
F ×2; neighbours 1 Zr at 2.08 Å, 2 Pb at 2.36–2.59 Å
F ×2; neighbours 1 Zr at 2.10 Å, 2 Pb at 2.46–2.90 Å
F ×2; neighbours 1 Zr at 2.10 Å, 2 Pb at 2.45–2.95 Å
F ×2; neighbours 1 Zr at 2.14 Å, 2 Pb at 2.45–2.84 Å
F ×2; neighbours 1 Zr at 2.14 Å, 2 Pb at 2.46–2.82 Å
F ×2; neighbours 1 Zr at 2.23 Å, 2 Pb at 2.43–2.46 Å
F ×2; neighbours 1 Zr at 2.23 Å, 2 Pb at 2.42–2.47 Å
Volume 152.8 Å³ per formula unit, formation energy -788 kcal/mol

---

PbZrF6
Space group Cmme (No. 67), 32 atoms in the conventional cell
Cell: a = 7.485 Å, b = 11.182 Å, c = 5.290 Å
Zr ×4; neighbours 8 F at 2.03–2.20 Å
Pb ×4; neighbours 10 F at 2.43–2.94 Å
F ×16; neighbours 1 Zr at 2.03 Å, 2 Pb at 2.43–2.94 Å
F ×8; neighbours 2 Zr at 2.20 Å, 1 Pb at 2.60 Å
Volume 110.7 Å³ per formula unit, formation energy -626 kcal/mol